# Relaxed crystal structures (computed, ±1.2 kcal/mol per atom)

LaNi4Cu
Space group P-6m2 (No. 187), 6 atoms in the conventional cell
Cell: a = 5.021 Å, c = 3.972 Å
La ×1 at 0.3333 0.6667 0.5000
Cu ×1 at 0.6667 0.3333 0.5000
Ni ×1 at 0.0000 0.0000 0.5000
Ni ×3 at 0.3308 0.1654 0.0000
Volume 86.7 Å³ per formula unit, formation energy -35 kcal/mol

---

La2Ni5Cu5
Space group Pmmm (No. 47), 12 atoms in the conventional cell
Cell: a = 3.968 Å, b = 5.102 Å, c = 8.807 Å
La ×1 at 0.5000 0.0000 0.5000
La ×1 at 0.5000 0.5000 0.0000
Cu ×2 at 0.5000 0.0000 0.8298
Cu ×2 at 0.5000 0.5000 0.3330
Cu ×1 at 0.0000 0.0000 0.0000
Ni ×1 at 0.0000 0.5000 0.5000
Ni ×4 at 0.0000 0.2509 0.7488
Volume 178.3 Å³ per formula unit, formation energy -62 kcal/mol